Crystal structure (computed, machine-learned potential, ±3 kJ/mol per atom)

Li2CoC2O6
Space group P2_1/c (No. 14), 22 atoms in the conventional cell
Cell: a = 4.961 Å, b = 7.749 Å, c = 6.205 Å, β = 111.33 °
Li ×4 at 0.3395 0.0476 0.6424; neighbours 4 O at 1.93–2.12 Å
Co ×2 at 0.0000 0.5000 0.5000; neighbours 6 O at 2.10–2.11 Å
C ×4 at 0.1579 0.7367 0.8626; neighbours 3 O at 1.28 Å
O ×4 at 0.9188 0.7414 0.8980; neighbours 1 C at 1.28 Å, 1 Li at 1.93 Å, 1 Co at 2.10 Å
O ×4 at 0.2889 0.8795 0.8680; neighbours 1 C at 1.28 Å, 1 Li at 1.99 Å, 1 Co at 2.11 Å
O ×4 at 0.7372 0.0903 0.6688; neighbours 1 C at 1.29 Å, 2 Li at 1.95–2.12 Å, 1 Co at 2.11 Å
Volume 111.1 Å³ per formula unit, formation energy -1897 kJ/mol

Crystal structures (±0.03 eV per atom)

LiCoC2O6
Space group P1 (No. 1), 40 atoms in the conventional cell
Cell: a = 4.899 Å, b = 6.128 Å, c = 14.764 Å, α = 89.39 °, β = 88.40 °, γ = 66.72 °
Li ×1 at 0.6033 0.8701 0.8079
Li ×1 at 0.6036 0.8707 0.3081
Li ×1 at 0.7243 0.6308 0.5577
Li ×1 at 0.7256 0.6305 0.0576
Co ×1 at 0.9496 0.0422 0.0105
Co ×1 at 0.2442 0.4579 0.2609
Co ×1 at 0.9501 0.0420 0.5104
Co ×1 at 0.2422 0.4575 0.7609
C ×1 at 0.6859 0.4105 0.8857
C ×1 at 0.6879 0.4108 0.3857
C ×1 at 0.3454 0.0890 0.6356
C ×1 at 0.3457 0.0894 0.1357
C ×1 at 0.0876 0.8811 0.8616
C ×1 at 0.0906 0.8813 0.3616
C ×1 at 0.2133 0.6186 0.6113
C ×1 at 0.2146 0.6188 0.1113
O ×1 at 0.7904 0.3565 0.9690
O ×1 at 0.7917 0.3565 0.4691
O ×1 at 0.3955 0.1432 0.7191
O ×1 at 0.3958 0.1435 0.2192
O ×1 at 0.8357 0.9367 0.9041
O ×1 at 0.8378 0.9369 0.4036
O ×1 at 0.0197 0.5628 0.6557
O ×1 at 0.0204 0.5641 0.1560
O ×1 at 0.2799 0.9376 0.8967
O ×1 at 0.2817 0.9381 0.3975
O ×1 at 0.4638 0.5634 0.6444
O ×1 at 0.4656 0.5623 0.1443
O ×1 at 0.8090 0.4976 0.8287
O ×1 at 0.8110 0.4986 0.3290
O ×1 at 0.5547 0.0033 0.5787
O ×1 at 0.5553 0.0030 0.0788
O ×1 at 0.4487 0.3778 0.8704
O ×1 at 0.4512 0.3775 0.3702
O ×1 at 0.0761 0.1205 0.6204
O ×1 at 0.0763 0.1215 0.1203
O ×1 at 0.1177 0.7828 0.7835
O ×1 at 0.1237 0.7829 0.2835
O ×1 at 0.1380 0.7158 0.5332
O ×1 at 0.1394 0.7161 0.0333
Volume 101.7 Å³ per formula unit, formation energy -14.82 eV per formula unit

---

LiCo2C2O7
Space group P1 (No. 1), 36 atoms in the conventional cell
Cell: a = 7.400 Å, b = 8.206 Å, c = 8.274 Å, α = 60.47 °, β = 89.31 °, γ = 87.38 °
Li ×1 at 0.5912 0.9683 0.4097
Li ×1 at 0.4244 0.7297 0.9405
Li ×1 at 0.4112 0.4141 0.5618
Co ×1 at 0.7612 0.9394 0.0757
Co ×1 at 0.3055 0.0555 0.9636
Co ×1 at 0.1898 0.7384 0.5863
Co ×1 at 0.7438 0.6124 0.7506
Co ×1 at 0.8006 0.2991 0.4022
Co ×1 at 0.2478 0.3571 0.2589
C ×1 at 0.7432 0.9543 0.7397
C ×1 at 0.7036 0.6127 0.4217
C ×1 at 0.7034 0.2754 0.0926
C ×1 at 0.2179 0.7158 0.2467
C ×1 at 0.3234 0.0518 0.5989
C ×1 at 0.3144 0.3983 0.8956
O ×1 at 0.5062 0.9363 0.0512
O ×1 at 0.2840 0.9689 0.7699
O ×1 at 0.6720 0.7921 0.8345
O ×1 at 0.3289 0.9595 0.5079
O ×1 at 0.9816 0.6734 0.6755
O ×1 at 0.6369 0.7086 0.4951
O ×1 at 0.3382 0.5733 0.8243
O ×1 at 0.1467 0.8826 0.1623
O ×1 at 0.8012 0.6793 0.2793
O ×1 at 0.2480 0.6317 0.4231
O ×1 at 0.7060 0.3504 0.9161
O ×1 at 0.2973 0.3243 0.7907
O ×1 at 0.2653 0.6295 0.1574
O ×1 at 0.6666 0.4367 0.5025
O ×1 at 0.0165 0.2833 0.3416
O ×1 at 0.3623 0.2240 0.5087
O ×1 at 0.6620 0.3725 0.1721
O ×1 at 0.8302 0.0253 0.8186
O ×1 at 0.7214 0.0416 0.5621
O ×1 at 0.3064 0.2854 0.0701
O ×1 at 0.7408 0.0983 0.1926
Volume 145.6 Å³ per formula unit, formation energy -17.60 eV per formula unit

---

LiCoC4O4
Space group P-43m (No. 215), 10 atoms in the conventional cell
Cell: a = 5.570 Å
Li ×1 at 0.0000 0.0000 0.0000
Co ×1 at 0.5000 0.5000 0.5000
C ×4 at 0.3179 0.6821 0.6821
O ×4 at 0.1977 0.8023 0.8023
Volume 172.8 Å³ per formula unit, formation energy -8.68 eV per formula unit
Same arrangement of atoms: LiBC4N4, CuBC4N4